## Crystal structures (computed, ±1.2 kcal/mol per atom)

LiSr2Pt
Space group Fm-3m (No. 225), 16 atoms in the conventional cell
Cell: a = 7.531 Å
Sr ×8 at 0.7500 0.7500 0.2500
Li ×4 at 0.0000 0.0000 0.5000
Pt ×4 at 0.5000 0.0000 0.5000
Volume 106.8 Å³ per formula unit, formation energy -28 kcal/mol

---

Hg3BI2O2F4
Space group P2_1/c (No. 14), 48 atoms in the conventional cell
Cell: a = 7.275 Å, b = 11.946 Å, c = 12.756 Å, β = 120.14 °
Hg ×4 at 0.2973 0.6855 0.1626
Hg ×4 at 0.0786 0.7025 0.3606
Hg ×4 at 0.5592 0.6698 0.9463
B ×4 at 0.6306 0.9031 0.1653
I ×4 at 0.8005 0.8755 0.9097
I ×4 at 0.8529 0.5312 0.0951
O ×4 at 0.7083 0.2505 0.1938
O ×4 at 0.2893 0.6483 0.0079
F ×4 at 0.7538 0.8137 0.1623
F ×4 at 0.6866 0.0014 0.1315
F ×4 at 0.6664 0.9146 0.2837
F ×4 at 0.5835 0.3775 0.4123
Volume 239.7 Å³ per formula unit, formation energy -387 kcal/mol

---

Li2NiMnO4
Space group P2/m (No. 10), 8 atoms in the conventional cell
Cell: a = 4.999 Å, b = 2.858 Å, c = 5.016 Å, β = 109.14 °
Li ×1 at 0.5000 0.0000 0.5000
Li ×1 at 0.5000 0.5000 0.0000
Mn ×1 at 0.0000 0.0000 0.0000
Ni ×1 at 0.0000 0.5000 0.5000
O ×2 at 0.7728 0.0000 0.2358
O ×2 at 0.7744 0.5000 0.7772
Volume 67.7 Å³ per formula unit, formation energy -358 kcal/mol

---

Co2HgO4
Space group Fd-3m (No. 227), 56 atoms in the conventional cell, origin choice 2
Cell: a = 8.384 Å
Co ×16 at 0.7500 0.2500 0.0000
Hg ×8 at 0.8750 0.8750 0.8750
O ×32 at 0.2724 0.9776 0.9776
Volume 73.7 Å³ per formula unit, formation energy -168 kcal/mol

---

Cs2MoS2O2
Space group Pbcn (No. 60), 28 atoms in the conventional cell
Cell: a = 9.046 Å, b = 7.708 Å, c = 11.079 Å
Cs ×8 at 0.3912 0.2075 0.9105
Mo ×4 at 0.0000 0.1916 0.7500
S ×8 at 0.1750 0.0256 0.6702
O ×8 at 0.0749 0.3192 0.8649
Volume 193.1 Å³ per formula unit, formation energy -271 kcal/mol

---

LiNbGeO5
Space group Pnma (No. 62), 32 atoms in the conventional cell
Cell: a = 7.720 Å, b = 6.693 Å, c = 7.471 Å
Li ×4 at 0.0000 0.5000 0.0000
Nb ×4 at 0.1614 0.7500 0.7267
Ge ×4 at 0.1309 0.2500 0.6342
O ×8 at 0.1242 0.4604 0.7690
O ×4 at 0.8854 0.7500 0.8361
O ×4 at 0.5567 0.7500 0.0019
O ×4 at 0.6844 0.7500 0.4991
Volume 96.5 Å³ per formula unit, formation energy -457 kcal/mol

---

LiN3
Space group C2/m (No. 12), 8 atoms in the conventional cell
Cell: a = 5.507 Å, b = 3.266 Å, c = 4.825 Å, β = 104.56 °
Li ×2 at 0.5000 0.5000 0.5000
N ×4 at 0.8836 0.5000 0.7601
N ×2 at 0.0000 0.5000 0.0000
Volume 42.0 Å³ per formula unit, formation energy -1 kcal/mol

---

MnC4O6
Space group R-3 (No. 148), 99 atoms in the conventional cell
Cell: a = 10.401 Å, c = 14.236 Å
Mn ×9 at 0.8333 0.6667 0.1667
C ×18 at 0.5935 0.8369 0.3815
C ×18 at 0.6002 0.5815 0.0291
O ×18 at 0.9884 0.7850 0.1124
O ×18 at 0.5014 0.8323 0.4394
O ×18 at 0.7190 0.6829 0.0613
Volume 148.2 Å³ per formula unit, formation energy -141 kcal/mol

---

## Crystal structures (±0.03 eV per atom)

PrZrNO2
Space group P2_1/c (No. 14), 20 atoms in the conventional cell
Cell: a = 5.733 Å, b = 5.869 Å, c = 9.871 Å, β = 125.10 °
Pr ×4 at 0.7742 0.4542 0.7563
Zr ×2 at 0.5000 0.0000 0.5000
Zr ×2 at 0.0000 0.0000 0.0000
N ×4 at 0.8540 0.2048 0.5581
O ×4 at 0.6400 0.0386 0.7499
O ×4 at 0.7680 0.7927 0.0605
Volume 67.9 Å³ per formula unit, formation energy -15.03 eV per formula unit

---

MoF5
Space group C2/m (No. 12), 48 atoms in the conventional cell
Cell: a = 9.479 Å, b = 14.084 Å, c = 5.044 Å, β = 96.58 °
Mo ×4 at 0.0000 0.7943 0.0000
Mo ×4 at 0.7588 0.5000 0.7455
F ×4 at 0.6327 0.5000 0.4496
F ×4 at 0.8330 0.5000 0.0908
F ×8 at 0.8726 0.4065 0.6372
F ×8 at 0.6270 0.3977 0.8692
F ×8 at 0.8948 0.8142 0.6843
F ×8 at 0.1165 0.7048 0.8780
Volume 83.6 Å³ per formula unit, formation energy -14.60 eV per formula unit

---

Ba2InBiSe5
Space group Cmc2_1 (No. 36), 36 atoms in the conventional cell
Cell: a = 4.298 Å, b = 19.053 Å, c = 13.093 Å
Ba ×4 at 0.0000 0.6122 0.8555
Ba ×4 at 0.5000 0.8710 0.9792
In ×4 at 0.5000 0.5597 0.1130
Bi ×4 at 0.0000 0.7180 0.1909
Se ×4 at 0.5000 0.7174 0.3373
Se ×4 at 0.0000 0.9958 0.9429
Se ×4 at 0.0000 0.5457 0.2253
Se ×4 at 0.0000 0.8593 0.1694
Se ×4 at 0.5000 0.6872 0.0321
Volume 268.0 Å³ per formula unit, formation energy -12.63 eV per formula unit